# Crystal structures (computed, from a machine-learned potential, ±0.7 kcal/mol per atom)

Li8BiO3
Space group P1 (No. 1), 12 atoms in the conventional cell
Cell: a = 5.115 Å, b = 5.335 Å, c = 5.738 Å, α = 89.97 °, β = 70.40 °, γ = 87.80 °
Li ×1 at 0.7650 0.2557 0.5962; neighbours 3 O at 1.94–2.12 Å
Li ×1 at 0.3175 0.1425 0.3926; neighbours 2 O at 1.86–1.99 Å
Li ×1 at 0.7887 0.7071 0.5502; neighbours 3 O at 2.02–2.09 Å
Li ×1 at 0.2986 0.7047 0.6376; neighbours 3 O at 1.91–1.96 Å
Li ×1 at 0.4881 0.8824 0.9070; neighbours 2 O at 1.87–1.90 Å
Li ×1 at 0.2265 0.5243 0.1766; neighbours 2 O at 1.99 Å
Li ×1 at 0.8131 0.4933 0.9141; neighbours 2 O at 1.81–2.17 Å
Li ×1 at 0.2922 0.2959 0.7517; neighbours 3 O at 1.85–1.99 Å
Bi ×1 at 0.9137 0.9983 0.1040; neighbours 1 O at 2.92 Å
O ×1 at 0.5004 0.5346 0.8334; neighbours 7 Li at 1.81–2.12 Å
O ×1 at 0.4976 0.0056 0.5992; neighbours 6 Li at 1.86–2.09 Å, 1 Bi at 2.92 Å
O ×1 at 0.0986 0.4556 0.5374; neighbours 7 Li at 1.91–2.17 Å
Volume 147.4 Å³ per formula unit, formation energy -418 kcal/mol

Li5Bi4O12
Space group P1 (No. 1), 42 atoms in the conventional cell
Cell: a = 5.379 Å, b = 9.904 Å, c = 10.504 Å, α = 75.52 °, β = 78.16 °, γ = 79.93 °
Li ×1 at 0.2405 0.0967 0.2657; neighbours 4 O at 1.87–2.06 Å
Li ×1 at 0.2059 0.1095 0.6863; neighbours 4 O at 1.85–2.08 Å
Li ×1 at 0.2135 0.2562 0.9640; neighbours 5 O at 2.00–2.45 Å
Li ×1 at 0.1711 0.6191 0.8133; neighbours 5 O at 1.94–2.40 Å
Li ×1 at 0.4098 0.4069 0.6295; neighbours 5 O at 1.95–2.38 Å
Li ×1 at 0.5521 0.5941 0.3728; neighbours 5 O at 1.99–2.48 Å
Li ×1 at 0.8385 0.3889 0.1835; neighbours 5 O at 1.94–2.33 Å
Li ×1 at 0.8013 0.7367 0.0533; neighbours 5 O at 2.04–2.42 Å
Li ×1 at 0.7812 0.8847 0.3174; neighbours 4 O at 1.90–2.03 Å
Li ×1 at 0.7711 0.8944 0.7333; neighbours 4 O at 1.90–2.01 Å
Bi ×1 at 0.1296 0.3906 0.4065; neighbours 6 O at 2.01–2.29 Å
Bi ×1 at 0.3279 0.5724 0.1133; neighbours 6 O at 2.04–2.13 Å
Bi ×1 at 0.2759 0.9080 0.0209; neighbours 6 O at 2.08–2.14 Å
Bi ×1 at 0.2738 0.8967 0.5244; neighbours 6 O at 2.07–2.23 Å
Bi ×1 at 0.7189 0.1116 0.4768; neighbours 6 O at 2.21–2.57 Å
Bi ×1 at 0.7396 0.0892 0.9778; neighbours 6 O at 2.08–2.13 Å
Bi ×1 at 0.6825 0.4261 0.8875; neighbours 6 O at 2.05–2.12 Å
Bi ×1 at 0.8526 0.6117 0.5896; neighbours 6 O at 2.07–2.23 Å
O ×1 at 0.0323 0.2601 0.3117; neighbours 2 Li at 1.91–1.94 Å, 2 Bi at 2.01–2.53 Å
O ×1 at 0.3021 0.4358 0.9943; neighbours 2 Li at 2.03–2.40 Å, 2 Bi at 2.10–2.12 Å
O ×1 at 0.3687 0.0792 0.0844; neighbours 2 Li at 1.93–2.05 Å, 2 Bi at 2.08–2.14 Å
O ×1 at 0.1143 0.0680 0.8771; neighbours 2 Li at 1.92–2.45 Å, 2 Bi at 2.08–2.10 Å
O ×1 at 0.0171 0.4636 0.7580; neighbours 2 Bi at 2.05–2.23 Å, 2 Li at 2.12–2.32 Å
O ×1 at 0.0221 0.9485 0.3901; neighbours 2 Li at 1.90–2.06 Å, 2 Bi at 2.07–2.30 Å
O ×1 at 0.3097 0.2690 0.5529; neighbours 2 Li at 1.91–1.95 Å, 2 Bi at 2.01–2.57 Å
O ×1 at 0.2002 0.5665 0.4716; neighbours 2 Li at 1.99–2.31 Å, 2 Bi at 2.07–2.14 Å
O ×1 at 0.4982 0.0228 0.3684; neighbours 2 Li at 1.87–1.94 Å, 2 Bi at 2.10–2.21 Å
O ×1 at 0.1756 0.7368 0.9651; neighbours 2 Li at 2.04–2.20 Å, 2 Bi at 2.11–2.13 Å
O ×1 at 0.4798 0.4387 0.2721; neighbours 2 Li at 2.00–2.20 Å, 2 Bi at 2.07–2.16 Å
O ×1 at 0.4324 0.7480 0.1634; neighbours 2 Bi at 2.08–2.13 Å, 2 Li at 2.08–2.48 Å
O ×1 at 0.5828 0.2516 0.8352; neighbours 2 Bi at 2.09–2.12 Å, 1 Li at 2.16 Å
O ×1 at 0.5240 0.5693 0.7342; neighbours 2 Li at 1.94–2.38 Å, 2 Bi at 2.08–2.11 Å
O ×1 at 0.8381 0.2625 0.0331; neighbours 2 Li at 2.00–2.25 Å, 2 Bi at 2.12 Å
O ×1 at 0.4966 0.9540 0.6357; neighbours 2 Li at 1.90–2.08 Å, 2 Bi at 2.07–2.28 Å
O ×1 at 0.7630 0.4497 0.5138; neighbours 2 Li at 2.08–2.14 Å, 2 Bi at 2.12 Å
O ×1 at 0.6058 0.7412 0.4667; neighbours 2 Li at 2.03 Å, 2 Bi at 2.09–2.23 Å
O ×1 at 0.9884 0.0279 0.6207; neighbours 2 Li at 1.85–1.92 Å, 2 Bi at 2.10–2.22 Å
O ×1 at 0.9808 0.5533 0.2333; neighbours 2 Bi at 2.04–2.29 Å, 1 Li at 2.13 Å
O ×1 at 0.9011 0.9322 0.1244; neighbours 2 Li at 1.96–2.42 Å, 2 Bi at 2.09 Å
O ×1 at 0.6476 0.9185 0.9141; neighbours 2 Li at 1.94–2.17 Å, 2 Bi at 2.09–2.13 Å
O ×1 at 0.7095 0.5625 0.0053; neighbours 2 Li at 2.08–2.33 Å, 2 Bi at 2.09–2.13 Å
O ×1 at 0.0238 0.7468 0.6585; neighbours 2 Li at 2.01 Å, 2 Bi at 2.08–2.21 Å
Volume 262.9 Å³ per formula unit, formation energy -666 kcal/mol

Li4Bi2O5
Space group P2_1/c (No. 14), 44 atoms in the conventional cell
Cell: a = 8.439 Å, b = 4.892 Å, c = 15.093 Å, β = 116.39 °
Li ×4 at 0.3698 0.6207 0.9984; neighbours 4 O at 1.91–2.03 Å
Li ×4 at 0.1556 0.9503 0.0175; neighbours 4 O at 1.87–2.19 Å
Li ×4 at 0.6112 0.8385 0.3816; neighbours 4 O at 1.94–2.00 Å
Li ×4 at 0.6453 0.4300 0.2720; neighbours 4 O at 2.13–2.23 Å
Bi ×4 at 0.0663 0.4739 0.1258; neighbours 5 O at 2.07–2.87 Å
Bi ×4 at 0.6587 0.9184 0.1317; neighbours 5 O at 2.06–2.90 Å
O ×4 at 0.3949 0.0077 0.0494; neighbours 3 Li at 1.88–2.02 Å, 2 Bi at 2.06–2.59 Å
O ×4 at 0.1732 0.5400 0.0249; neighbours 3 Li at 1.91–2.01 Å, 2 Bi at 2.11–2.28 Å
O ×4 at 0.0940 0.0565 0.1175; neighbours 3 Li at 1.87–2.19 Å, 2 Bi at 2.07–2.87 Å
O ×4 at 0.5970 0.5033 0.1163; neighbours 4 Li at 1.95–2.23 Å, 2 Bi at 2.08–2.90 Å
O ×4 at 0.6295 0.9964 0.2655; neighbours 3 Li at 1.98–2.15 Å, 2 Bi at 2.17–2.36 Å
Volume 139.5 Å³ per formula unit, formation energy -423 kcal/mol